## Mixtures of solids and their lowest-energy products at 0 K (computed)

DyCl3 + WCl6: no products of lower energy found
Pr2O3 + CdO: no products of lower energy found
MoF6 + 3 Eu ⟶ Mo + 3 EuF2   -1991 ± 19 kJ/mol
3 Yb2S3 + 2 Al ⟶ Al2S3 + 6 YbS   -439 ± 60 kJ/mol
HfO2 + 2 Be ⟶ Hf + 2 BeO   -99 ± 10 kJ/mol
PBr3 + Dy ⟶ P + DyBr3   -629 ± 10 kJ/mol


DyCl3 + Os: no products of lower energy found

3 ZnS + 2 Y = 3 Zn + Y2S3
Formation energies (kcal/mol): ZnS −48.3; Y 0.0; Zn 0.0; Y2S3 −280.9.
ΔE = 3×(0.0) + 1×(−280.9) − 3×(−48.3) − 2×(0.0) ≈ −136 ± 6 kcal/mol


DyCl3 + Hg: no products of lower energy found
Tm2S3 + W: no products of lower energy found
Pr2O3 + Pd: no products of lower energy found
4 CeF3 + 3 Rb = Ce + 3 RbCeF4   -45 ± 40 kJ/mol
BaO + Rb: no products of lower energy found
SnS2 + CaS: no products of lower energy found
12 UO3 + 4 SrO = Sr3U11O36 + SrUO4   -856 ± 60 kJ/mol
Cr2S3 + 3 Er2S3 = 2 Er3CrS6   -34 ± 40 kJ/mol
3 CoF2 + 2 Ga = 3 Co + 2 GaF3   -251 ± 20 kJ/mol
SmI3 + CdI2: no products of lower energy found


## Numbers of Cl neighbours of Dy, 45 sites with Cl alone

| neighbours | share |
| --- | --- |
| 6 | 58% |
| 7 | 29% |
| 8 | 13% |


## Isostructural Z2LiDyCl6, Z = K, Rb and Cs, Fm-3m (No. 225) (±0.03 eV per atom)

compound,a (Å),volume per formula unit (Å³),Z–Cl distance (Å),formation energy from the elements (eV per formula unit)
K2LiDyCl6,10.180,263.7,3.60,−23.90
Rb2LiDyCl6,10.241,268.5,3.62,−24.37
Cs2LiDyCl6,10.359,277.9,3.66,−24.91


## Mixtures of solids and their lowest-energy products at 0 K

15 DyCl3 + 4 Er = 3 Dy5Cl11 + 4 ErCl3   -25 ± 18 kcal/mol
RhI3 + Pt: no products of lower energy found


## DyCl3O12 polymorphs (±2 kcal/mol)

a) R3c, 231.9 Å³ per formula unit, energy above the lowest 4.4 kcal/mol; a = 8.118 Å, c = 24.380 Å
   Dy (0.333, 0.667, 0.726): 9 O at 2.34–2.44 Å, 6 Cl at 3.03–3.65 Å
   Cl (0.022, 0.323, 0.667): 4 O at 1.40–1.46 Å, 2 Dy at 3.03–3.65 Å
   O (0.143, 0.905, 0.988): 1 Cl at 1.46 Å, 1 Dy at 2.43 Å
   O (0.416, 0.506, 0.790): 1 Cl at 1.45 Å, 1 Dy at 2.34 Å
   O (0.111, 0.842, 0.840): 1 Cl at 1.40 Å
   O (0.121, 0.325, 0.717): 1 Cl at 1.46 Å, 1 Dy at 2.44 Å

b) P6_3/m, 202.6 Å³ per formula unit, energy above the lowest 0.0 kcal/mol; a = 9.105 Å, c = 5.643 Å
   Dy (0.667, 0.333, 0.250): 9 O at 2.36–2.45 Å
   Cl (0.708, 0.614, 0.750): 4 O at 1.40–1.45 Å
   O (0.807, 0.791, 0.750): 1 Cl at 1.40 Å
   O (0.472, 0.446, 0.250): 1 Cl at 1.44 Å, 1 Dy at 2.45 Å
   O (0.746, 0.544, 0.544): 1 Cl at 1.45 Å, 1 Dy at 2.36 Å


## Mixtures of solids and their lowest-energy products at 0 K

DyCl3 + Ac = Dy + AcCl3   -23 ± 2 kcal/mol
Nb2O5 + CuO = CuNb2O6   -4 ± 3 kcal/mol
Nd2Se3 + Dy = DySe + 2 NdSe   -40 ± 5 kcal/mol
PdSe + La2Se3: no products of lower energy found
MnF4 + Fe = FeF2 + MnF2   -112 ± 3 kcal/mol
AlF3 + Cr: no products of lower energy found
NiF2 + CoF3: no products of lower energy found
2 CeS2 + 4 Pd = Ce2S3 + Pd4S   -16 ± 8 kcal/mol


## DyClO polymorphs (±7 meV/atom)

1) P4/nmm, 49.6 Å³ per formula unit, relative energy 0 meV/atom
   Dy: 4 O at 2.24 Å, 6 Cl at 3.02–3.57 Å
   Cl: 6 Dy at 3.02–3.57 Å
   O: 4 Dy at 2.24 Å
2) Pmmn, 65.3 Å³ per formula unit, relative energy 88 meV/atom
   Dy: 4 O at 2.23–2.30 Å, 2 Cl at 2.66 Å
   Cl: 2 Dy at 2.66 Å
   O: 4 Dy at 2.23–2.30 Å
3) R-3m, 57.9 Å³ per formula unit, relative energy 4 meV/atom
   Dy: 4 O at 2.26 Å, 3 Cl at 2.78 Å
   Cl: 3 Dy at 2.78 Å
   O: 4 Dy at 2.26 Å


## Mixtures of solids and their lowest-energy products at 0 K

DyCl3 + U: no products of lower energy found
CF4 + YF3: no products of lower energy found